Crystal structures (calculated, ±0.03 eV/atom)

AlClO
Space group Pmmn (No. 59), 6 atoms in the conventional cell, origin choice 2
Cell: a = 3.132 Å, b = 3.603 Å, c = 7.783 Å
Al ×2 at 0.7500 0.7500 0.8947; neighbours 4 O at 1.85–1.98 Å, 2 Cl at 2.28 Å
Cl ×2 at 0.2500 0.7500 0.6809; neighbours 2 Al at 2.28 Å
O ×2 at 0.7500 0.2500 0.9506; neighbours 4 Al at 1.85–1.98 Å
Volume 43.9 Å³ per formula unit, formation energy -2.758 eV/atom

AlSCl3O2
Space group P-1 (No. 2), 14 atoms in the conventional cell
Cell: a = 6.100 Å, b = 7.331 Å, c = 7.744 Å, α = 93.81 °, β = 106.06 °, γ = 109.68 °
Al ×2 at 0.7120 0.1999 0.8421; neighbours 2 O at 1.77–1.80 Å, 2 Cl at 2.09 Å
S ×2 at 0.3895 0.7552 0.7725; neighbours 2 O at 1.50 Å, 1 Cl at 2.06 Å
Cl ×2 at 0.9054 0.7088 0.0863; neighbours 1 Al at 2.09 Å
Cl ×2 at 0.0758 0.7984 0.6341; neighbours 1 S at 2.06 Å
Cl ×2 at 0.4571 0.6685 0.3577; neighbours 1 Al at 2.09 Å
O ×2 at 0.5895 0.9385 0.7638; neighbours 1 S at 1.50 Å, 1 Al at 1.80 Å
O ×2 at 0.6141 0.2240 0.0346; neighbours 1 S at 1.50 Å, 1 Al at 1.77 Å
Volume 154.2 Å³ per formula unit, formation energy -1.591 eV/atom